## Crystal structure (calculated, machine-learned potential, ±0.7 kcal/mol per atom)

Ca2CuIrO6
Space group P-1 (No. 2), 20 atoms in the conventional cell
Cell: a = 5.441 Å, b = 5.689 Å, c = 7.404 Å, α = 90.16 °, β = 90.25 °, γ = 95.44 °
Ca ×2 at 0.5204 0.5628 0.7497; neighbours 8 O at 2.30–2.69 Å
Ca ×2 at 0.9991 0.0652 0.7516; neighbours 8 O at 2.31–2.69 Å
Cu ×1 at 0.5000 0.0000 0.5000; neighbours 6 O at 1.93–2.36 Å
Cu ×1 at 0.0000 0.5000 0.0000; neighbours 6 O at 1.94–2.33 Å
Ir ×1 at 0.5000 0.0000 0.0000; neighbours 6 O at 1.91–1.94 Å
Ir ×1 at 0.0000 0.5000 0.5000; neighbours 6 O at 1.91–1.94 Å
O ×2 at 0.5978 0.0398 0.2503; neighbours 1 Ir at 1.93 Å, 1 Cu at 1.93 Å, 2 Ca at 2.33–2.41 Å
O ×2 at 0.6960 0.3054 0.5506; neighbours 1 Ir at 1.94 Å, 1 Cu at 1.98 Å, 3 Ca at 2.34–2.69 Å
O ×2 at 0.6929 0.2960 0.9466; neighbours 1 Ir at 1.94 Å, 1 Cu at 1.98 Å, 3 Ca at 2.36–2.69 Å
O ×2 at 0.8356 0.7737 0.5520; neighbours 1 Ir at 1.91 Å, 3 Ca at 2.33–2.56 Å, 1 Cu at 2.36 Å
O ×2 at 0.7778 0.8265 0.9570; neighbours 1 Ir at 1.91 Å, 3 Ca at 2.31–2.52 Å, 1 Cu at 2.33 Å
O ×2 at 0.8996 0.5290 0.2501; neighbours 1 Ir at 1.94 Å, 1 Cu at 1.94 Å, 2 Ca at 2.30–2.32 Å
Volume 114.1 Å³ per formula unit, formation energy -412 kcal/mol